Crystal structures (calculated, from a machine-learned potential, ±5 kJ/mol per atom)

### MoRh
Space group Pmma (No. 51), 4 atoms in the conventional cell
Cell: a = 4.388 Å, b = 2.731 Å, c = 4.790 Å
Mo ×2 at 0.2500 0.5000 0.6721; neighbours 8 Rh at 2.69–2.76 Å, 6 Mo at 2.73–3.83 Å
Rh ×2 at 0.2500 0.0000 0.1736; neighbours 8 Mo at 2.69–2.76 Å, 4 Rh at 2.73–2.75 Å
Volume 28.7 Å³ per formula unit, formation energy -37 kJ/mol

### Ta2MoRh
Space group Imm2 (No. 44), 8 atoms in the conventional cell
Cell: a = 3.279 Å, b = 4.404 Å, c = 8.965 Å
Ta ×2 at 0.0000 0.0000 0.2496; neighbours 4 Mo at 2.75 Å, 4 Rh at 2.77–3.15 Å, 6 Ta at 2.82–3.28 Å
Ta ×2 at 0.5000 0.0000 0.5052; neighbours 4 Mo at 2.70–3.21 Å, 4 Rh at 2.75 Å, 6 Ta at 2.82–3.28 Å
Mo ×2 at 0.5000 0.5000 0.2445; neighbours 8 Ta at 2.70–3.21 Å, 4 Rh at 2.82–3.10 Å, 2 Mo at 3.28 Å
Rh ×2 at 0.0000 0.5000 0.5007; neighbours 8 Ta at 2.75–3.15 Å, 4 Mo at 2.82–3.10 Å, 2 Rh at 3.28 Å
Volume 64.7 Å³ per formula unit, formation energy -79 kJ/mol

### V2MoRh
Space group Immm (No. 71), 8 atoms in the conventional cell
Cell: a = 3.041 Å, b = 4.430 Å, c = 8.332 Å
V ×4 at 0.0000 0.0000 0.2438; neighbours 4 Mo at 2.54–3.08 Å, 4 Rh at 2.62–3.01 Å, 6 V at 2.69–3.04 Å
Mo ×2 at 0.5000 0.0000 0.0000; neighbours 8 V at 2.54–3.08 Å, 4 Rh at 2.69 Å, 2 Mo at 3.04 Å
Rh ×2 at 0.0000 0.5000 0.0000; neighbours 8 V at 2.62–3.01 Å, 4 Mo at 2.69 Å, 2 Rh at 3.04 Å
Volume 56.1 Å³ per formula unit, formation energy -60 kJ/mol

### Mo9Ru3Sb28
Space group Cm (No. 8), 80 atoms in the conventional cell
Cell: a = 13.427 Å, b = 9.439 Å, c = 13.439 Å, β = 90.22 °
Sb ×4 at 0.6630 0.1630 0.4993; neighbours 2 Ru at 2.74–2.76 Å, 1 Mo at 2.77 Å, 4 Sb at 2.85–3.11 Å
Sb ×4 at 0.1639 0.1628 0.0001; neighbours 2 Mo at 2.77 Å, 1 Ru at 2.77 Å, 4 Sb at 2.85–3.11 Å
Sb ×4 at 0.3376 0.6631 0.0001; neighbours 3 Mo at 2.77–2.80 Å, 4 Sb at 2.85–3.11 Å
Sb ×4 at 0.3368 0.1633 0.4999; neighbours 3 Mo at 2.75–2.79 Å, 4 Sb at 2.85–3.11 Å
Sb ×4 at 0.5007 0.8371 0.6634; neighbours 1 Ru at 2.74 Å, 2 Mo at 2.75–2.80 Å, 4 Sb at 2.86–3.11 Å
Sb ×4 at 0.5002 0.3365 0.1628; neighbours 3 Mo at 2.76–2.80 Å, 4 Sb at 2.85–3.11 Å
Sb ×4 at 0.5013 0.3368 0.8373; neighbours 1 Ru at 2.74 Å, 2 Mo at 2.75–2.80 Å, 4 Sb at 2.86–3.11 Å
Sb ×4 at 0.4997 0.8371 0.3362; neighbours 1 Ru at 2.75 Å, 2 Mo at 2.77 Å, 4 Sb at 2.85–3.11 Å
Sb ×2 at 0.6267 0.0000 0.8754; neighbours 3 Mo at 2.78–2.80 Å, 1 Ru at 2.83 Å
Sb ×2 at 0.1234 0.0000 0.3756; neighbours 4 Mo at 2.81 Å, 1 Sb at 3.33 Å
Sb ×2 at 0.3745 0.0000 0.8736; neighbours 3 Mo at 2.77–2.81 Å, 1 Ru at 2.81 Å, 2 Sb at 3.32 Å
Sb ×2 at 0.8756 0.0000 0.3733; neighbours 3 Mo at 2.77–2.82 Å, 1 Ru at 2.82 Å, 3 Sb at 3.33 Å
Sb ×4 at 0.2515 0.7501 0.7500; neighbours 2 Mo at 2.77 Å, 2 Ru at 2.81 Å, 2 Sb at 3.32 Å
Sb ×4 at 0.7503 0.7508 0.2494; neighbours 3 Mo at 2.77–2.80 Å, 1 Ru at 2.81 Å, 2 Sb at 3.33 Å
Sb ×2 at 0.1256 0.0000 0.6243; neighbours 3 Mo at 2.78–2.80 Å, 1 Ru at 2.81 Å
Sb ×2 at 0.6264 0.0000 0.1248; neighbours 3 Mo at 2.77–2.81 Å, 1 Ru at 2.83 Å, 2 Sb at 3.33 Å
Sb ×2 at 0.8748 0.0000 0.6267; neighbours 3 Mo at 2.76–2.81 Å, 1 Ru at 2.82 Å, 2 Sb at 3.33 Å
Sb ×2 at 0.3744 0.0000 0.1258; neighbours 4 Mo at 2.80–2.83 Å
Mo ×2 at 0.1708 0.0000 0.1711; neighbours 8 Sb at 2.76–2.82 Å, 1 Mo at 3.00 Å
Mo ×4 at 0.4993 0.3410 0.5011; neighbours 8 Sb at 2.75–2.82 Å, 1 Mo at 3.00 Å
Mo ×4 at 0.5005 0.8425 0.9990; neighbours 8 Sb at 2.75–2.83 Å, 1 Mo at 2.97 Å
Mo ×2 at 0.3271 0.0000 0.6726; neighbours 8 Sb at 2.77–2.80 Å, 1 Ru at 2.98 Å
Mo ×2 at 0.8269 0.0000 0.1732; neighbours 8 Sb at 2.77–2.80 Å, 1 Ru at 3.00 Å
Mo ×2 at 0.8278 0.0000 0.8267; neighbours 8 Sb at 2.76–2.80 Å, 1 Ru at 2.99 Å
Mo ×2 at 0.3279 0.0000 0.3300; neighbours 8 Sb at 2.76–2.82 Å, 1 Mo at 3.00 Å
Ru ×2 at 0.1700 0.0000 0.8289; neighbours 8 Sb at 2.74–2.81 Å, 1 Mo at 2.98 Å
Ru ×2 at 0.6696 0.0000 0.3311; neighbours 8 Sb at 2.74–2.83 Å, 1 Mo at 3.00 Å
Ru ×2 at 0.6696 0.0000 0.6697; neighbours 8 Sb at 2.74–2.83 Å, 1 Mo at 2.99 Å
Volume 851.7 Å³ per formula unit, formation energy -637 kJ/mol

### RuMo2Se4
Space group P1 (No. 1), 14 atoms in the conventional cell
Cell: a = 6.608 Å, b = 6.635 Å, c = 6.644 Å, α = 92.78 °, β = 92.84 °, γ = 93.98 °
Mo ×1 at 0.7705 0.5875 0.4522; neighbours 5 Se at 2.52–2.63 Å, 2 Ru at 2.65 Å, 2 Mo at 2.68 Å
Mo ×1 at 0.4163 0.5489 0.2318; neighbours 5 Se at 2.50–2.64 Å, 3 Mo at 2.62–2.69 Å, 1 Ru at 2.73 Å
Mo ×1 at 0.5450 0.2344 0.4102; neighbours 5 Se at 2.52–2.64 Å, 3 Mo at 2.62–2.68 Å, 1 Ru at 2.72 Å
Mo ×1 at 0.2320 0.4129 0.5444; neighbours 5 Se at 2.52–2.64 Å, 2 Mo at 2.63 Å, 2 Ru at 2.69 Å
Ru ×1 at 0.5844 0.4514 0.7690; neighbours 5 Se at 2.46–2.60 Å, 3 Mo at 2.65–2.72 Å, 1 Ru at 2.66 Å
Ru ×1 at 0.4543 0.7708 0.5895; neighbours 5 Se at 2.46–2.62 Å, 1 Ru at 2.66 Å, 3 Mo at 2.67–2.73 Å
Se ×1 at 0.7800 0.7818 0.7876; neighbours 2 Ru at 2.46 Å, 1 Mo at 2.52 Å
Se ×1 at 0.2082 0.2113 0.2101; neighbours 3 Mo at 2.53 Å
Se ×1 at 0.8680 0.2625 0.6314; neighbours 1 Ru at 2.51 Å, 3 Mo at 2.52–2.64 Å
Se ×1 at 0.2715 0.6250 0.8701; neighbours 2 Ru at 2.47–2.54 Å, 2 Mo at 2.52–2.63 Å
Se ×1 at 0.6288 0.8772 0.2736; neighbours 3 Mo at 2.50–2.60 Å, 1 Ru at 2.55 Å
Se ×1 at 0.1332 0.7398 0.3696; neighbours 1 Ru at 2.51 Å, 3 Mo at 2.52–2.63 Å
Se ×1 at 0.7409 0.3715 0.1210; neighbours 3 Mo at 2.54–2.64 Å, 1 Ru at 2.60 Å
Se ×1 at 0.3670 0.1249 0.7395; neighbours 2 Ru at 2.51–2.62 Å, 2 Mo at 2.55–2.64 Å
Volume 144.9 Å³ per formula unit, formation energy -392 kJ/mol

### Mo2RuTe4
Space group P1 (No. 1), 14 atoms in the conventional cell
Cell: a = 6.988 Å, b = 7.028 Å, c = 7.046 Å, α = 92.81 °, β = 93.50 °, γ = 94.36 °
Te ×1 at 0.8756 0.2605 0.6288; neighbours 1 Ru at 2.69 Å, 3 Mo at 2.71–2.83 Å
Te ×1 at 0.2732 0.6179 0.8756; neighbours 2 Ru at 2.65–2.71 Å, 2 Mo at 2.69–2.80 Å
Te ×1 at 0.6240 0.8854 0.2738; neighbours 3 Mo at 2.68–2.79 Å, 1 Ru at 2.73 Å
Te ×1 at 0.1250 0.7412 0.3736; neighbours 1 Ru at 2.68 Å, 3 Mo at 2.70–2.81 Å
Te ×1 at 0.7415 0.3790 0.1144; neighbours 3 Mo at 2.73–2.83 Å, 1 Ru at 2.76 Å
Te ×1 at 0.3727 0.1152 0.7389; neighbours 2 Ru at 2.68–2.77 Å, 2 Mo at 2.75–2.83 Å
Te ×1 at 0.7876 0.7863 0.7936; neighbours 2 Ru at 2.64 Å, 1 Mo at 2.70 Å
Te ×1 at 0.2000 0.2067 0.2031; neighbours 3 Mo at 2.71 Å
Mo ×1 at 0.7580 0.5863 0.4542; neighbours 2 Ru at 2.70–2.72 Å, 5 Te at 2.70–2.81 Å, 4 Mo at 2.71–3.80 Å
Mo ×1 at 0.4154 0.5481 0.2443; neighbours 3 Mo at 2.65–2.72 Å, 5 Te at 2.68–2.83 Å, 2 Ru at 2.78–3.74 Å
Mo ×1 at 0.5420 0.2479 0.4109; neighbours 3 Mo at 2.65–2.71 Å, 5 Te at 2.71–2.83 Å, 2 Ru at 2.76–3.72 Å
Mo ×1 at 0.2439 0.4130 0.5412; neighbours 4 Mo at 2.65–3.80 Å, 5 Te at 2.69–2.83 Å, 2 Ru at 2.74–2.76 Å
Ru ×1 at 0.5851 0.4508 0.7583; neighbours 5 Te at 2.65–2.76 Å, 4 Mo at 2.70–3.74 Å, 1 Ru at 2.73 Å
Ru ×1 at 0.4558 0.7617 0.5895; neighbours 5 Te at 2.64–2.77 Å, 4 Mo at 2.72–3.72 Å, 1 Ru at 2.73 Å
Volume 171.9 Å³ per formula unit, formation energy -218 kJ/mol

### MoRu2Zn
Space group Cm (No. 8), 8 atoms in the conventional cell
Cell: a = 9.537 Å, b = 3.156 Å, c = 4.117 Å, β = 115.33 °
Zn ×2 at 0.2515 0.0000 0.7533; neighbours 8 Ru at 2.59–3.02 Å, 4 Mo at 2.71–2.95 Å
Mo ×2 at 0.9962 0.5000 0.4947; neighbours 8 Ru at 2.59–3.05 Å, 4 Zn at 2.71–2.95 Å, 2 Mo at 3.16 Å
Ru ×2 at 0.2548 0.5000 0.2565; neighbours 4 Zn at 2.59 Å, 4 Mo at 2.61–3.05 Å, 6 Ru at 2.72–3.16 Å
Ru ×2 at 0.9973 0.0000 0.9955; neighbours 4 Mo at 2.59 Å, 4 Zn at 2.64–3.02 Å, 6 Ru at 2.72–3.16 Å
Volume 56.0 Å³ per formula unit, formation energy 31 kJ/mol

### MoS2
Space group P6_3/mmc (No. 194), 6 atoms in the conventional cell
Cell: a = 3.148 Å, c = 12.290 Å
Mo ×2 at 0.0000 0.0000 0.2500; neighbours 6 S at 2.40 Å
S ×4 at 0.3333 0.6667 0.3771; neighbours 3 Mo at 2.40 Å
Volume 52.8 Å³ per formula unit, formation energy -277 kJ/mol